Relaxed crystal structure (computed, ±3 kJ/mol per atom)

### LiV2P3O12
Space group P2_1/c (No. 14), 72 atoms in the conventional cell
Cell: a = 8.236 Å, b = 8.396 Å, c = 14.372 Å, β = 124.59 °
Li ×4 at 0.7336 0.1167 0.8014; neighbours 5 O at 1.92–2.38 Å
V ×4 at 0.3550 0.0240 0.6091; neighbours 6 O at 1.87–1.98 Å
V ×4 at 0.8564 0.9709 0.1173; neighbours 6 O at 1.86–1.96 Å
P ×4 at 0.9725 0.2480 0.0089; neighbours 4 O at 1.52–1.54 Å
P ×4 at 0.5321 0.3927 0.6470; neighbours 4 O at 1.51–1.54 Å
P ×4 at 0.2414 0.1035 0.3573; neighbours 4 O at 1.52–1.54 Å
O ×4 at 0.9963 0.8728 0.0584; neighbours 1 P at 1.52 Å, 1 V at 1.96 Å, 1 Li at 1.98 Å
O ×4 at 0.5426 0.9032 0.6062; neighbours 1 P at 1.54 Å, 1 V at 1.87 Å
O ×4 at 0.8414 0.6606 0.9044; neighbours 1 P at 1.52 Å, 1 V at 1.90 Å
O ×4 at 0.2574 0.5726 0.3174; neighbours 1 P at 1.53 Å, 1 V at 1.87 Å
O ×4 at 0.8024 0.3482 0.9134; neighbours 1 P at 1.54 Å, 1 V at 1.87 Å, 1 Li at 2.38 Å
O ×4 at 0.3809 0.4412 0.5264; neighbours 1 P at 1.51 Å, 1 V at 1.89 Å
O ×4 at 0.5256 0.2122 0.6617; neighbours 1 P at 1.54 Å, 1 Li at 1.92 Å, 1 V at 1.96 Å
O ×4 at 0.1241 0.9965 0.2538; neighbours 1 P at 1.52 Å, 1 V at 1.96 Å, 1 Li at 1.99 Å
O ×4 at 0.1680 0.2760 0.3295; neighbours 1 P at 1.53 Å, 1 V at 1.86 Å
O ×4 at 0.8953 0.1657 0.0713; neighbours 1 P at 1.53 Å, 1 V at 1.86 Å
O ×4 at 0.2220 0.0451 0.4505; neighbours 1 P at 1.52 Å, 1 V at 1.90 Å
O ×4 at 0.4948 0.4862 0.7256; neighbours 1 P at 1.54 Å, 1 V at 1.98 Å, 1 Li at 2.02 Å
Volume 204.5 Å³ per formula unit, formation energy -4353 kJ/mol

Relaxed crystal structure (±0.03 eV/atom)

Ba3GdInS6
Space group R-3c (No. 167), 66 atoms in the conventional cell
Cell: a = 12.040 Å, c = 13.767 Å
Ba ×18; neighbours 8 S at 3.15–3.30 Å
Gd ×6; neighbours 6 S at 2.77 Å
In ×6; neighbours 6 S at 2.62 Å
S ×36; neighbours 1 In at 2.62 Å, 1 Gd at 2.77 Å, 4 Ba at 3.15–3.30 Å
Volume 288.1 Å³ per formula unit, formation energy −2.121 eV/atom
Same arrangement of atoms: Ca3CoRhO6, Ca3FeRhO6, Ba3MnUSe6, Ba3FeUSe6